Relaxed crystal structures (calculated, from a machine-learned potential, ±5 kJ/mol per atom)

### Cu2H2AsO6
Space group P-1 (No. 2), 44 atoms in the conventional cell
Cell: a = 5.278 Å, b = 8.768 Å, c = 9.792 Å, α = 74.72 °, β = 82.47 °, γ = 78.69 °
Cu ×2; neighbours 5 O at 1.83–2.46 Å
Cu ×1; neighbours 6 O at 1.97–2.34 Å
Cu ×1; neighbours 6 O at 1.91–2.37 Å
Cu ×2; neighbours 5 O at 1.92–2.25 Å
Cu ×2; neighbours 4 O at 1.79–1.91 Å
As ×2; neighbours 4 O at 1.64–1.74 Å
As ×2; neighbours 4 O at 1.64–1.73 Å
H ×2; neighbours 1 O at 0.98 Å
H ×2; neighbours 1 O at 0.99 Å
H ×2; neighbours 1 O at 0.98 Å
H ×2; neighbours 1 O at 0.98 Å
O ×2; neighbours 1 As at 1.66 Å, 2 Cu at 2.25–2.34 Å
O ×2; neighbours 1 As at 1.64 Å
O ×2; neighbours 1 As at 1.74 Å, 2 Cu at 1.84–1.98 Å
O ×2; neighbours 1 As at 1.74 Å, 2 Cu at 1.95–2.01 Å
O ×2; neighbours 1 As at 1.67 Å, 2 Cu at 1.92–2.46 Å
O ×2; neighbours 1 As at 1.64 Å, 1 Cu at 2.37 Å
O ×2; neighbours 1 As at 1.73 Å, 2 Cu at 1.89–1.91 Å
O ×2; neighbours 1 As at 1.73 Å, 2 Cu at 1.85–2.03 Å
O ×2; neighbours 1 H at 0.98 Å, 2 Cu at 1.84–1.91 Å
O ×2; neighbours 1 H at 0.99 Å, 2 Cu at 1.83–1.97 Å
O ×2; neighbours 1 H at 0.98 Å, 2 Cu at 1.80–1.96 Å
O ×2; neighbours 1 H at 0.98 Å, 1 Cu at 1.79 Å
Volume 106.8 Å³ per formula unit, formation energy -1068 kJ/mol

### Cu3PbH2As2O10
Space group C2/c (No. 15), 72 atoms in the conventional cell
Cell: a = 10.104 Å, b = 5.882 Å, c = 14.046 Å, β = 106.18 °
Cu ×4; neighbours 6 O at 1.90–2.43 Å
Cu ×4; neighbours 6 O at 1.89–2.28 Å
Cu ×4; neighbours 6 O at 1.89–2.42 Å
As ×8; neighbours 4 O at 1.67–1.74 Å
H ×8; neighbours 1 O at 1.00 Å
Pb ×4; neighbours 8 O at 2.57–2.78 Å
O ×8; neighbours 1 H at 1.00 Å, 3 Cu at 1.89 Å
O ×8; neighbours 1 As at 1.67 Å, 1 Pb at 2.57 Å
O ×8; neighbours 1 As at 1.67 Å, 2 Cu at 2.42 Å, 1 Pb at 2.71 Å
O ×8; neighbours 1 As at 1.74 Å, 2 Cu at 1.99–2.05 Å, 1 Pb at 2.70 Å
O ×8; neighbours 1 As at 1.71 Å, 2 Cu at 2.03–2.28 Å, 1 Pb at 2.78 Å
Volume 200.4 Å³ per formula unit, formation energy -2147 kJ/mol